Crystal structure (calculated, machine-learned potential, ±0.03 eV/atom)

Li2Fe5P4O16
Space group P-1 (No. 2), 27 atoms in the conventional cell
Cell: a = 5.152 Å, b = 7.842 Å, c = 7.881 Å, α = 107.62 °, β = 92.87 °, γ = 100.24 °
Li ×2; neighbours 3 O at 2.00–2.16 Å
Fe ×2; neighbours 6 O at 1.95–2.47 Å
Fe ×2; neighbours 6 O at 1.97–2.34 Å
Fe ×1; neighbours 6 O at 2.06–2.21 Å
P ×2; neighbours 4 O at 1.51–1.57 Å
P ×2; neighbours 4 O at 1.52–1.56 Å
O ×2; neighbours 1 P at 1.53 Å, 1 Li at 2.00 Å, 2 Fe at 2.22–2.34 Å
O ×2; neighbours 1 P at 1.53 Å, 2 Fe at 2.10–2.20 Å
O ×2; neighbours 1 P at 1.56 Å, 2 Fe at 1.97–2.09 Å
O ×2; neighbours 1 P at 1.51 Å, 2 Fe at 1.95–2.47 Å
O ×2; neighbours 1 P at 1.54 Å, 2 Fe at 2.02–2.21 Å
O ×2; neighbours 1 P at 1.57 Å, 2 Fe at 2.13 Å, 1 Li at 2.16 Å
O ×2; neighbours 1 P at 1.53 Å, 2 Fe at 2.10 Å
O ×2; neighbours 1 P at 1.52 Å, 1 Fe at 2.06 Å, 1 Li at 2.13 Å
Volume 296.8 Å³ per formula unit, formation energy −2.227 eV/atom

---

Crystal structures (±1.2 kcal/mol per atom)

### ReN2
Space group Pbcm (No. 57), 12 atoms in the conventional cell
Cell: a = 2.911 Å, b = 4.979 Å, c = 7.661 Å
Re ×4 at 0.8148 0.7500 0.5000; neighbours 6 N at 2.07–2.10 Å, 2 Re at 2.71 Å
N ×8 at 0.3064 0.5777 0.6600; neighbours 1 N at 1.38 Å, 3 Re at 2.07–2.10 Å
Volume 27.8 Å³ per formula unit, formation energy 29 kcal/mol

### EuAu2Tl
Space group Fm-3m (No. 225), 16 atoms in the conventional cell
Cell: a = 7.156 Å
Eu ×4 at 0.0000 0.0000 0.0000; neighbours 8 Au at 3.10 Å, 6 Tl at 3.58 Å
Tl ×4 at 0.0000 0.0000 0.5000; neighbours 8 Au at 3.10 Å, 6 Eu at 3.58 Å
Au ×8 at 0.7500 0.2500 0.7500; neighbours 4 Tl at 3.10 Å, 4 Eu at 3.10 Å
Volume 91.6 Å³ per formula unit, formation energy -39 kcal/mol
Same arrangement of atoms: DyLuZn2, PmAu2Bi, DyScZn2, HoTmHg2